# Sr2FeO3F polymorphs (computed, ±5 kJ/mol)

A) I4mm, 95.7 Å³ per formula unit, relative energy 4.6 kJ/mol
   Sr: 5 O at 2.52–2.55 Å, 4 F at 2.78 Å
   Sr: 1 F at 2.40 Å, 8 O at 2.66–2.76 Å
   Fe: 5 O at 1.93–1.95 Å
   O: 1 Fe at 1.93 Å, 5 Sr at 2.52–2.76 Å
   O: 2 Fe at 1.95 Å, 4 Sr at 2.55–2.66 Å
   F: 5 Sr at 2.40–2.78 Å

B) P4/nmm, 96.7 Å³ per formula unit, relative energy 0.0 kJ/mol
   Sr: 9 O at 2.45–2.74 Å
   Sr: 5 F at 2.46–2.82 Å, 4 O at 2.50 Å
   Fe: 5 O at 1.90–1.95 Å
   O: 2 Fe at 1.95 Å, 4 Sr at 2.50–2.74 Å
   O: 1 Fe at 1.90 Å, 5 Sr at 2.45–2.73 Å
   F: 5 Sr at 2.46–2.82 Å

* * *

# Lowest-energy products of mixtures of solids, 0 K

SrF2 + Er: no products of lower energy found
EuBr2 + Cu: no products of lower energy found
BeCl2 + Cu: no products of lower energy found

* * *

# Solid-state reactions, energies at 0 K

SrF2 + ZnBr2 = SrBr2 + ZnF2
Formation energies (kcal/mol): SrF2 −294.4; ZnBr2 −76.6; SrBr2 −169.7; ZnF2 −184.6.
ΔE = 1×(−169.7) + 1×(−184.6) − 1×(−294.4) − 1×(−76.6) ≈ 17 ± 1 kcal/mol

Sc2Se3 + Nd2Te3 = Sc2Te3 + Nd2Se3
Formation energies (kcal/mol): Sc2Se3 −227.1314; Nd2Te3 −198.6758; Sc2Te3 −165.0282; Nd2Se3 −254.2864.
ΔE = 1×(−165.0282) + 1×(−254.2864) − 1×(−227.1314) − 1×(−198.6758) ≈ 6 ± 7 kcal/mol

3 ZnO + 2 GdBr3 = 3 ZnBr2 + Gd2O3
Formation energies (kcal/mol): ZnO −84.2; GdBr3 −193.8; ZnBr2 −76.6; Gd2O3 −439.6.
ΔE = 3×(−76.6) + 1×(−439.6) − 3×(−84.2) − 2×(−193.8) ≈ −29 ± 5 kcal/mol

3 SrBr2 + 2 YF3 = 3 SrF2 + 2 YBr3
Formation energies (kcal/mol): SrBr2 −169.7; YF3 −414.5; SrF2 −294.4; YBr3 −199.3.
ΔE = 3×(−294.4) + 2×(−199.3) − 3×(−169.7) − 2×(−414.5) ≈ 56 ± 3 kcal/mol

* * *

# Lowest-energy products of mixtures of solids, 0 K

SrF2 + Ce: no products of lower energy found
RhF3 + GeF4: no products of lower energy found
BaCl2 + Pm: no products of lower energy found

* * *

# Bond lengths by coordination number

| bond | neighbours | average length, median (Å) | average length, middle 80% (Å) | crystals | example |
| --- | --- | --- | --- | --- | --- |
| Sr–F | 6 | 2.42 | 2.37–2.45 | 8 | LiSrCrF6 |
| Sr–F | 7 | 2.50 | 2.47–2.54 | 5 | Sr5Cr3F19 |
| Sr–F | 8 | 2.49 | 2.46–2.55 | 27 | SrAu2F12 |
| Sr–F | 9 | 2.58 | 2.55–2.62 | 11 | Na3Sr4Al5F26 |
| Sr–F | 10 | 2.64 | 2.52–2.69 | 8 | Na2BaSr6Al6O2F32 |

* * *

# SrFe2S4 polymorphs (±7 meV/atom)

A) I422, 156.1 Å³ per formula unit, relative energy 5 meV/atom; a = 7.451 Å, c = 5.623 Å
   Sr: 8 S at 3.11 Å
   Fe: 4 S at 2.25 Å
   S: 2 Fe at 2.25 Å, 2 Sr at 3.11 Å

B) Pban, 156.6 Å³ per formula unit, relative energy 0 meV/atom; a = 10.526 Å, b = 21.051 Å, c = 5.653 Å
   Sr: 8 S at 3.10–3.12 Å
   Fe: 4 S at 2.24–2.26 Å
   S: 2 Fe at 2.24–2.26 Å, 2 Sr at 3.10–3.12 Å